# Crystal structures (computed, from a machine-learned potential, ±1.2 kcal/mol per atom)

### Na4H30AsPO22
Space group Pc (No. 7), 116 atoms in the conventional cell
Cell: a = 9.289 Å, b = 10.833 Å, c = 13.270 Å, β = 128.57 °
Na ×2; neighbours 6 O at 2.31–2.45 Å
Na ×2; neighbours 6 O at 2.33–2.43 Å
Na ×2; neighbours 6 O at 2.33–2.44 Å
Na ×2; neighbours 6 O at 2.33–2.45 Å
As ×2; neighbours 4 O at 1.67–1.74 Å
P ×2; neighbours 4 O at 1.52–1.60 Å
H ×2; neighbours 1 O at 0.98 Å
H ×2; neighbours 1 O at 0.97 Å
H ×2; neighbours 1 O at 0.97 Å
H ×2; neighbours 1 O at 0.97 Å
H ×2; neighbours 1 O at 0.98 Å
H ×2; neighbours 1 O at 0.98 Å
H ×2; neighbours 1 O at 0.98 Å
H ×2; neighbours 1 O at 0.97 Å
H ×2; neighbours 1 O at 0.99 Å
H ×2; neighbours 1 O at 0.99 Å
H ×2; neighbours 1 O at 0.98 Å
H ×2; neighbours 1 O at 0.98 Å
H ×2; neighbours 1 O at 0.97 Å
H ×2; neighbours 1 O at 0.97 Å
H ×2; neighbours 1 O at 0.97 Å
H ×2; neighbours 1 O at 0.97 Å
H ×2; neighbours 1 O at 0.98 Å
H ×2; neighbours 1 O at 0.97 Å
H ×2; neighbours 1 O at 0.98 Å
H ×2; neighbours 1 O at 0.98 Å
H ×2; neighbours 1 O at 0.97 Å
H ×2; neighbours 1 O at 0.97 Å
H ×2; neighbours 1 O at 0.97 Å
H ×2; neighbours 1 O at 0.97 Å
H ×2; neighbours 1 O at 0.98 Å
H ×2; neighbours 1 O at 0.98 Å
H ×2; neighbours 1 O at 0.98 Å
H ×2; neighbours 1 O at 0.98 Å
H ×2; neighbours 1 O at 0.97 Å
H ×2; neighbours 1 O at 0.97 Å
O ×2; neighbours 1 As at 1.67 Å
O ×2; neighbours 1 P at 1.53 Å
O ×2; neighbours 2 H at 0.98 Å, 1 Na at 2.34 Å
O ×2; neighbours 2 H at 0.98 Å, 1 Na at 2.35 Å
O ×2; neighbours 2 H at 0.98 Å, 1 Na at 2.31 Å
O ×2; neighbours 2 H at 0.97 Å, 1 Na at 2.33 Å
O ×2; neighbours 2 H at 0.98 Å, 2 Na at 2.42–2.44 Å
O ×2; neighbours 2 H at 0.97 Å, 2 Na at 2.43–2.45 Å
O ×2; neighbours 1 As at 1.67 Å
O ×2; neighbours 1 P at 1.52 Å
O ×2; neighbours 2 H at 0.97 Å, 2 Na at 2.39–2.41 Å
O ×2; neighbours 2 H at 0.97 Å, 2 Na at 2.42 Å
O ×2; neighbours 2 H at 0.97 Å, 2 Na at 2.33–2.39 Å
O ×2; neighbours 2 H at 0.97 Å, 2 Na at 2.33–2.41 Å
O ×2; neighbours 1 As at 1.67 Å
O ×2; neighbours 1 P at 1.53 Å
O ×2; neighbours 2 H at 0.97 Å, 2 Na at 2.34–2.36 Å
O ×2; neighbours 2 H at 0.97 Å, 2 Na at 2.36–2.37 Å
O ×2; neighbours 1 H at 0.99 Å, 1 As at 1.74 Å
O ×2; neighbours 1 H at 0.99 Å, 1 P at 1.60 Å
O ×2; neighbours 2 H at 0.97 Å, 2 Na at 2.38–2.45 Å
O ×2; neighbours 2 H at 0.97 Å, 2 Na at 2.38–2.42 Å
Volume 522.0 Å³ per formula unit, formation energy -1842 kcal/mol

---

### Na3H14AsSO10
Space group P2_1 (No. 4), 58 atoms in the conventional cell
Cell: a = 6.651 Å, b = 12.443 Å, c = 6.899 Å, β = 91.97 °
Na ×2; neighbours 5 O at 2.31–2.64 Å, 1 S at 3.31 Å
Na ×2; neighbours 5 O at 2.36–2.44 Å, 1 S at 2.88 Å
Na ×2; neighbours 5 O at 2.26–2.86 Å, 1 S at 2.89 Å
As ×2; neighbours 3 O at 1.69 Å, 1 S at 2.12 Å
H ×2; neighbours 1 O at 0.98 Å
H ×2; neighbours 1 O at 0.97 Å
H ×2; neighbours 1 O at 0.99 Å
H ×2; neighbours 1 O at 0.98 Å
H ×2; neighbours 1 O at 0.97 Å
H ×2; neighbours 1 O at 0.98 Å
H ×2; neighbours 1 O at 0.98 Å
H ×2; neighbours 1 O at 0.97 Å
H ×2; neighbours 1 O at 0.98 Å
H ×2; neighbours 1 O at 0.98 Å
H ×2; neighbours 1 O at 0.97 Å
H ×2; neighbours 1 O at 0.99 Å
H ×2; neighbours 1 O at 0.97 Å
H ×2; neighbours 1 O at 0.99 Å
S ×2; neighbours 1 As at 2.12 Å, 3 Na at 2.88–3.31 Å
O ×2; neighbours 1 As at 1.70 Å
O ×2; neighbours 1 As at 1.69 Å
O ×2; neighbours 1 As at 1.70 Å
O ×2; neighbours 2 H at 0.97 Å, 1 Na at 2.64 Å
O ×2; neighbours 2 H at 0.98 Å, 2 Na at 2.31 Å
O ×2; neighbours 2 H at 0.97 Å, 2 Na at 2.26–2.36 Å
O ×2; neighbours 2 H at 0.97 Å, 2 Na at 2.35–2.42 Å
O ×2; neighbours 2 H at 0.98 Å, 3 Na at 2.41–2.59 Å
O ×2; neighbours 2 H at 0.97 Å, 2 Na at 2.39–2.43 Å
O ×2; neighbours 2 H at 0.97–0.99 Å, 3 Na at 2.40–2.86 Å
Volume 285.3 Å³ per formula unit, formation energy -870 kcal/mol

---

### Na3H22AsS2O13
Space group P2_1/c (No. 14), 164 atoms in the conventional cell
Cell: a = 9.523 Å, b = 12.307 Å, c = 16.640 Å, β = 123.16 °
Na ×4; neighbours 6 O at 2.27–2.48 Å
Na ×4; neighbours 6 O at 2.31–2.55 Å
Na ×2; neighbours 6 O at 2.35–2.39 Å
Na ×2; neighbours 6 O at 2.31–2.42 Å
As ×4; neighbours 2 O at 1.70 Å, 2 S at 2.14 Å
H ×4; neighbours 1 O at 0.98 Å
H ×4; neighbours 1 O at 1.00 Å
H ×4; neighbours 1 O at 0.97 Å
H ×4; neighbours 1 O at 0.96 Å
H ×4; neighbours 1 O at 0.97 Å
H ×4; neighbours 1 O at 0.97 Å
H ×4; neighbours 1 O at 0.97 Å
H ×4; neighbours 1 O at 0.97 Å
H ×4; neighbours 1 O at 0.97 Å
H ×4; neighbours 1 O at 0.97 Å
H ×4; neighbours 1 O at 0.98 Å
H ×4; neighbours 1 O at 0.99 Å
H ×4; neighbours 1 O at 0.97 Å
H ×4; neighbours 1 O at 0.97 Å
H ×4; neighbours 1 O at 0.99 Å
H ×4; neighbours 1 O at 0.98 Å
H ×4; neighbours 1 O at 0.98 Å
H ×4; neighbours 1 O at 0.97 Å
H ×4; neighbours 1 O at 0.97 Å
H ×4; neighbours 1 O at 0.97 Å
H ×4; neighbours 1 O at 0.97 Å
H ×4; neighbours 1 O at 0.97 Å
S ×4; neighbours 1 As at 2.16 Å
S ×4; neighbours 1 As at 2.14 Å
O ×4; neighbours 1 As at 1.70 Å
O ×4; neighbours 1 As at 1.70 Å
O ×4; neighbours 2 H at 0.97 Å, 2 Na at 2.37–2.39 Å
O ×4; neighbours 2 H at 0.96–1.00 Å, 2 Na at 2.42–2.55 Å
O ×4; neighbours 2 H at 0.97 Å, 2 Na at 2.31–2.40 Å
O ×4; neighbours 2 H at 0.97 Å, 2 Na at 2.37–2.41 Å
O ×4; neighbours 2 H at 0.97 Å, 1 Na at 2.38 Å
O ×4; neighbours 2 H at 0.97–0.99 Å, 1 Na at 2.34 Å
O ×4; neighbours 2 H at 0.97–0.99 Å, 1 Na at 2.27 Å
O ×4; neighbours 2 H at 0.97 Å, 1 Na at 2.31 Å
O ×4; neighbours 2 H at 0.97 Å, 2 Na at 2.33 Å
O ×4; neighbours 2 H at 0.97 Å, 2 Na at 2.33–2.35 Å
O ×4; neighbours 2 H at 0.97 Å, 2 Na at 2.43–2.48 Å
Volume 408.1 Å³ per formula unit, formation energy -1132 kcal/mol

---

### Na3H24AsSeO15
Space group P2_12_12_1 (No. 19), 176 atoms in the conventional cell
Cell: a = 9.228 Å, b = 12.847 Å, c = 13.802 Å
Na ×4; neighbours 6 O at 2.34–2.41 Å
Na ×4; neighbours 6 O at 2.35–2.50 Å
Na ×4; neighbours 6 O at 2.36–2.55 Å
As ×4; neighbours 3 O at 1.68 Å, 1 Se at 2.29 Å
H ×4; neighbours 1 O at 0.97 Å
H ×4; neighbours 1 O at 0.97 Å
H ×4; neighbours 1 O at 0.98 Å
H ×4; neighbours 1 O at 0.98 Å
H ×4; neighbours 1 O at 0.98 Å
H ×4; neighbours 1 O at 0.97 Å
H ×4; neighbours 1 O at 0.97 Å
H ×4; neighbours 1 O at 0.97 Å
H ×4; neighbours 1 O at 0.97 Å
H ×4; neighbours 1 O at 0.98 Å
H ×4; neighbours 1 O at 0.98 Å
H ×4; neighbours 1 O at 0.98 Å
H ×4; neighbours 1 O at 0.98 Å
H ×4; neighbours 1 O at 0.97 Å
H ×4; neighbours 1 O at 0.99 Å
H ×4; neighbours 1 O at 0.97 Å
H ×4; neighbours 1 O at 0.97 Å
H ×4; neighbours 1 O at 0.97 Å
H ×4; neighbours 1 O at 0.98 Å
H ×4; neighbours 1 O at 0.97 Å
H ×4; neighbours 1 O at 0.97 Å
H ×4; neighbours 1 O at 0.98 Å
H ×4; neighbours 1 O at 0.97 Å
H ×4; neighbours 1 O at 0.98 Å
Se ×4; neighbours 1 As at 2.29 Å
O ×4; neighbours 1 As at 1.70 Å
O ×4; neighbours 1 As at 1.68 Å
O ×4; neighbours 1 As at 1.69 Å
O ×4; neighbours 2 H at 0.97 Å, 2 Na at 2.39–2.41 Å
O ×4; neighbours 2 H at 0.98 Å, 2 Na at 2.35–2.37 Å
O ×4; neighbours 2 H at 0.97 Å, 2 Na at 2.34–2.37 Å
O ×4; neighbours 2 H at 0.97 Å, 2 Na at 2.36–2.41 Å
O ×4; neighbours 2 H at 0.97 Å, 2 Na at 2.40–2.44 Å
O ×4; neighbours 2 H at 0.98 Å, 1 Na at 2.47 Å
O ×4; neighbours 2 H at 0.97–0.98 Å, 1 Na at 2.36 Å
O ×4; neighbours 2 H at 0.97–0.99 Å, 1 Na at 2.41 Å
O ×4; neighbours 2 H at 0.97 Å, 2 Na at 2.38–2.50 Å
O ×4; neighbours 2 H at 0.97 Å, 2 Na at 2.38–2.55 Å
O ×4; neighbours 2 H at 0.97 Å, 1 Na at 2.35 Å
O ×4; neighbours 2 H at 0.97 Å
Volume 409.1 Å³ per formula unit, formation energy -1252 kcal/mol

* * *

# Crystal structure (±5 kJ/mol per atom)

### H6As14O31
Space group P3 (No. 143), 51 atoms in the conventional cell
Cell: a = 11.855 Å, c = 4.862 Å
As ×3 at 0.9909 0.4714 0.2488; neighbours 3 O at 1.77–1.80 Å
As ×3 at 0.3417 0.1972 0.7216; neighbours 3 O at 1.78 Å
As ×1 at 0.0000 0.0000 0.1944; neighbours 3 O at 1.82 Å
As ×1 at 0.3333 0.6667 0.7333; neighbours 4 O at 1.60–1.74 Å
As ×3 at 0.2135 0.2760 0.1990; neighbours 5 O at 1.73–1.81 Å
As ×3 at 0.1138 0.3870 0.6983; neighbours 5 O at 1.71–1.79 Å
H ×3 at 0.8096 0.3816 0.5362; neighbours 1 O at 0.97 Å
H ×3 at 0.5184 0.2777 0.0296; neighbours 1 O at 0.97 Å
O ×3 at 0.2829 0.7645 0.8972; neighbours 2 As at 1.74–1.79 Å
O ×3 at 0.0403 0.8964 0.4004; neighbours 2 As at 1.75–1.82 Å
O ×3 at 0.8347 0.4338 0.3691; neighbours 1 H at 0.97 Å, 1 As at 1.77 Å
O ×3 at 0.4886 0.2189 0.8729; neighbours 1 H at 0.97 Å, 1 As at 1.79 Å
O ×3 at 0.2184 0.3853 0.4594; neighbours 2 As at 1.71–1.79 Å
O ×3 at 0.1061 0.2819 0.9672; neighbours 2 As at 1.73–1.78 Å
O ×3 at 0.0211 0.6266 0.1214; neighbours 2 As at 1.75–1.80 Å
O ×3 at 0.3004 0.0406 0.5913; neighbours 2 As at 1.77 Å
O ×3 at 0.8410 0.0853 0.0239; neighbours 2 As at 1.78–1.81 Å
O ×3 at 0.4992 0.5661 0.5813; neighbours 2 As at 1.79 Å
O ×1 at 0.3333 0.6667 0.4034; neighbours 1 As at 1.60 Å
Volume 591.8 Å³ per formula unit, formation energy -6016 kJ/mol